Crystal structures (computed, from a machine-learned potential, ±0.04 eV/atom)

### Rb2TlFeF6
Space group Fm-3m (No. 225), 40 atoms in the conventional cell
Cell: a = 9.022 Å
Rb ×8 at 0.7500 0.7500 0.7500
Tl ×4 at 0.0000 0.0000 0.0000
Fe ×4 at 0.5000 0.0000 0.0000
F ×24 at 0.5000 0.5000 0.7136
Volume 183.6 Å³ per formula unit, formation energy -2.623 eV/atom

### HgNpO3
Space group Pm-3m (No. 221), 5 atoms in the conventional cell
Cell: a = 4.226 Å
Np ×1 at 0.5000 0.5000 0.5000
Hg ×1 at 0.0000 0.0000 0.0000
O ×3 at 0.5000 0.5000 0.0000
Volume 75.5 Å³ per formula unit, formation energy -2.106 eV/atom

### K2CuSmCl6
Space group Fm-3m (No. 225), 40 atoms in the conventional cell
Cell: a = 10.307 Å
K ×8 at 0.2500 0.7500 0.2500
Sm ×4 at 0.5000 0.5000 0.0000
Cu ×4 at 0.5000 0.0000 0.0000
Cl ×24 at 0.2570 0.5000 0.5000
Volume 273.8 Å³ per formula unit, formation energy -2.056 eV/atom

---

Crystal structures (±0.05 eV per atom)

ZrSiO3
Space group Pm-3m (No. 221), 5 atoms in the conventional cell
Cell: a = 3.581 Å
Zr ×1 at 0.0000 0.0000 0.0000
Si ×1 at 0.5000 0.5000 0.5000
O ×3 at 0.5000 0.5000 0.0000
Volume 45.9 Å³ per formula unit, formation energy -10.53 eV per formula unit

MgFe4Ti2O8
Space group C2/m (No. 12), 30 atoms in the conventional cell
Cell: a = 10.230 Å, b = 5.941 Å, c = 6.370 Å, β = 124.25 °
Mg ×2 at 0.0000 0.5000 0.5000
Ti ×2 at 0.0000 0.0000 0.0000
Ti ×2 at 0.0000 0.0000 0.5000
Fe ×4 at 0.8222 0.5000 0.0274
Fe ×4 at 0.2500 0.7500 0.5000
O ×8 at 0.9886 0.7563 0.2551
O ×4 at 0.7383 0.5000 0.2397
O ×4 at 0.7326 0.5000 0.6798
Volume 160.0 Å³ per formula unit, formation energy -30.82 eV per formula unit

SmCo2Ga
Space group P-3m1 (No. 164), 24 atoms in the conventional cell
Cell: a = 5.227 Å, c = 16.333 Å
Sm ×2 at 0.6667 0.3333 0.4681
Sm ×2 at 0.3333 0.6667 0.9622
Sm ×2 at 0.6667 0.3333 0.2437
Ga ×6 at 0.6686 0.8343 0.3650
Co ×2 at 0.6667 0.3333 0.7641
Co ×2 at 0.0000 0.0000 0.7605
Co ×1 at 0.0000 0.0000 0.0000
Co ×1 at 0.0000 0.0000 0.5000
Co ×6 at 0.3296 0.1648 0.8760
Volume 64.4 Å³ per formula unit, formation energy -1.19 eV per formula unit

CsBe4Al4B12O28
Space group P-43m (No. 215), 49 atoms in the conventional cell
Cell: a = 7.305 Å
Cs ×1 at 0.0000 0.0000 0.0000
Be ×4 at 0.7412 0.7412 0.7412
Al ×4 at 0.3606 0.3606 0.3606
B ×12 at 0.2492 0.5000 0.0000
O ×4 at 0.6188 0.6188 0.6188
O ×12 at 0.3630 0.3630 0.0974
O ×12 at 0.1360 0.1360 0.5983
Volume 389.8 Å³ per formula unit, formation energy -141.75 eV per formula unit

Os2B3
Space group P6_3/mmc (No. 194), 10 atoms in the conventional cell
Cell: a = 2.920 Å, c = 12.885 Å
B ×4 at 0.3333 0.6667 0.5307
B ×2 at 0.3333 0.6667 0.7500
Os ×4 at 0.3333 0.6667 0.3601
Volume 47.6 Å³ per formula unit, formation energy -0.81 eV per formula unit

NaLiEr2F8
Space group Cmcm (No. 63), 48 atoms in the conventional cell
Cell: a = 10.389 Å, b = 8.226 Å, c = 6.979 Å
Na ×4 at 0.0000 0.3392 0.2500
Li ×4 at 0.0000 0.0000 0.5000
Er ×8 at 0.8134 0.7360 0.2500
F ×4 at 0.0000 0.9121 0.2500
F ×16 at 0.1377 0.2008 0.4487
F ×4 at 0.0000 0.6073 0.2500
F ×8 at 0.2187 0.4722 0.2500
Volume 149.1 Å³ per formula unit, formation energy -47.94 eV per formula unit

Cs3MnH5
Space group I4/mcm (No. 140), 36 atoms in the conventional cell
Cell: a = 8.179 Å, c = 12.476 Å
Cs ×4 at 0.5000 0.5000 0.2500
Cs ×8 at 0.1800 0.6800 0.0000
Mn ×4 at 0.0000 0.5000 0.2500
H ×16 at 0.1244 0.6244 0.3364
H ×4 at 0.5000 0.5000 0.5000
Volume 208.7 Å³ per formula unit, formation energy -2.13 eV per formula unit

Li4SnS4
Space group Pnma (No. 62), 36 atoms in the conventional cell
Cell: a = 14.125 Å, b = 7.818 Å, c = 6.288 Å
Li ×4 at 0.0000 0.0000 0.0000
Li ×4 at 0.5916 0.2500 0.8741
Li ×8 at 0.8228 0.0037 0.8212
Sn ×4 at 0.9082 0.2500 0.3581
S ×4 at 0.9184 0.2500 0.7354
S ×8 at 0.8393 0.9993 0.2135
S ×4 at 0.5693 0.2500 0.2651
Volume 173.6 Å³ per formula unit, formation energy -11.16 eV per formula unit